Relaxed crystal structure (calculated, from a machine-learned potential, ±0.05 eV per atom)

BeH14I4O18
Space group Pnma (No. 62), 148 atoms in the conventional cell
Cell: a = 7.803 Å, b = 24.193 Å, c = 8.579 Å
Be ×4; neighbours 4 O at 1.61 Å
H ×8; neighbours 1 O at 1.00 Å
H ×8; neighbours 1 O at 0.98 Å
H ×8; neighbours 1 O at 0.99 Å
H ×8; neighbours 1 O at 0.98 Å
H ×8; neighbours 1 O at 0.99 Å
H ×8; neighbours 1 O at 0.98 Å
H ×8; neighbours 1 O at 0.98 Å
I ×8; neighbours 4 O at 1.79–2.38 Å
I ×8; neighbours 3 O at 1.79–1.84 Å
O ×8; neighbours 1 I at 1.79 Å
O ×8; neighbours 1 I at 1.80 Å
O ×8; neighbours 1 H at 1.00 Å, 1 I at 1.93 Å
O ×8; neighbours 1 I at 1.79 Å
O ×8; neighbours 1 I at 1.82 Å
O ×8; neighbours 2 I at 1.84–2.38 Å
O ×4; neighbours 2 H at 0.98 Å, 1 Be at 1.61 Å
O ×4; neighbours 2 H at 0.99 Å, 1 Be at 1.61 Å
O ×8; neighbours 2 H at 0.98 Å, 1 Be at 1.62 Å
O ×8; neighbours 2 H at 0.98 Å
Volume 404.9 Å³ per formula unit, formation energy -33.95 eV per formula unit